Crystal structures (calculated, ±5 kJ/mol per atom)

AlH12N3F6
Space group P2_1 (No. 4), 44 atoms in the conventional cell
Cell: a = 6.158 Å, b = 9.096 Å, c = 6.262 Å, β = 90.15 °
Al ×2 at 0.2410 0.4988 0.2542; neighbours 6 F at 1.79–1.82 Å
H ×2 at 0.9216 0.2791 0.2894; neighbours 1 N at 1.02 Å
H ×2 at 0.2199 0.7023 0.9092; neighbours 1 N at 1.03 Å
H ×2 at 0.4391 0.2154 0.7816; neighbours 1 N at 1.03 Å
H ×2 at 0.7120 0.8044 0.3977; neighbours 1 N at 1.03 Å
H ×2 at 0.6655 0.3304 0.2373; neighbours 1 N at 1.03 Å
H ×2 at 0.2828 0.6614 0.6543; neighbours 1 N at 1.03 Å
H ×2 at 0.1840 0.1588 0.7237; neighbours 1 N at 1.03 Å
H ×2 at 0.7745 0.8196 0.1412; neighbours 1 N at 1.03 Å
H ×2 at 0.1101 0.9849 0.1567; neighbours 1 N at 1.03 Å
H ×2 at 0.2567 0.1224 0.2616; neighbours 1 N at 1.03 Å
H ×2 at 0.7177 0.4553 0.6381; neighbours 1 N at 1.01 Å
H ×2 at 0.3760 0.9894 0.1150; neighbours 1 N at 1.03 Å
N ×2 at 0.7711 0.2428 0.2436; neighbours 4 H at 1.02 Å
N ×2 at 0.2843 0.2488 0.7447; neighbours 4 H at 1.03 Å
N ×2 at 0.2569 0.0121 0.2251; neighbours 4 H at 1.01–1.03 Å
F ×2 at 0.1104 0.4670 0.9978; neighbours 1 Al at 1.82 Å
F ×2 at 0.6180 0.0219 0.4961; neighbours 1 Al at 1.80 Å
F ×2 at 0.2207 0.3024 0.3088; neighbours 1 Al at 1.82 Å
F ×2 at 0.2662 0.6918 0.1946; neighbours 1 Al at 1.80 Å
F ×2 at 0.4991 0.4658 0.1238; neighbours 1 Al at 1.81 Å
F ×2 at 0.9824 0.5251 0.3781; neighbours 1 Al at 1.79 Å
Volume 175.4 Å³ per formula unit, formation energy -3162 kJ/mol

AlH6N2F3
Space group C2/m (No. 12), 24 atoms in the conventional cell
Cell: a = 9.817 Å, b = 3.734 Å, c = 6.904 Å, β = 132.52 °
Al ×2 at 0.0000 0.0000 0.5000; neighbours 4 F at 1.76–1.87 Å, 2 N at 2.00 Å
H ×4 at 0.3299 0.0000 0.9616; neighbours 1 N at 1.02 Å
H ×8 at 0.3336 0.2137 0.7604; neighbours 1 N at 1.02 Å
N ×4 at 0.2759 0.0000 0.7740; neighbours 3 H at 1.02 Å, 1 Al at 2.00 Å
F ×4 at 0.4898 0.5000 0.7456; neighbours 1 Al at 1.76 Å
F ×2 at 0.5000 0.0000 0.5000; neighbours 2 Al at 1.87 Å
Volume 93.3 Å³ per formula unit, formation energy -1805 kJ/mol

NaAlH8N2F6
Space group Fm-3m (No. 225), 72 atoms in the conventional cell
Cell: a = 8.342 Å
Na ×4 at 0.5000 0.0000 0.0000; neighbours 6 F at 2.37 Å
Al ×4 at 0.5000 0.0000 0.5000; neighbours 6 F at 1.81 Å
H ×32 at 0.3204 0.8204 0.3204; neighbours 1 N at 1.02 Å
N ×8 at 0.2500 0.7500 0.2500; neighbours 4 H at 1.02 Å
F ×24 at 0.7164 0.0000 0.5000; neighbours 1 Al at 1.81 Å, 1 Na at 2.37 Å
Volume 145.1 Å³ per formula unit, formation energy -3212 kJ/mol
Same arrangement of atoms: NaGaH8N2F6, KWH8N2F6

NiAlH16NO6F6
Space group P2_1/c (No. 14), 124 atoms in the conventional cell
Cell: a = 12.542 Å, b = 6.388 Å, c = 12.724 Å, β = 94.72 °
Al ×2 at 0.0000 0.0000 0.0000; neighbours 6 F at 1.80–1.82 Å
Al ×2 at 0.5000 0.0000 0.0000; neighbours 6 F at 1.80–1.83 Å
Ni ×4 at 0.7706 0.4673 0.8033; neighbours 6 O at 2.04–2.09 Å
H ×4 at 0.9730 0.4104 0.8654; neighbours 1 O at 0.98 Å
H ×4 at 0.9566 0.6509 0.8744; neighbours 1 O at 0.97 Å
H ×4 at 0.8737 0.2170 0.6899; neighbours 1 O at 0.97 Å
H ×4 at 0.8614 0.0975 0.7975; neighbours 1 O at 0.98 Å
H ×4 at 0.8445 0.6319 0.6348; neighbours 1 O at 0.98 Å
H ×4 at 0.8319 0.3084 0.9897; neighbours 1 O at 0.98 Å
H ×4 at 0.7676 0.8355 0.8854; neighbours 1 O at 0.97 Å
H ×4 at 0.7312 0.5351 0.6010; neighbours 1 O at 0.97 Å
H ×4 at 0.6843 0.9850 0.5551; neighbours 1 N at 1.02 Å
H ×4 at 0.7155 0.2360 0.9627; neighbours 1 O at 0.98 Å
H ×4 at 0.6892 0.0372 0.6820; neighbours 1 N at 1.02 Å
H ×4 at 0.6488 0.7526 0.8882; neighbours 1 O at 0.97 Å
H ×4 at 0.6105 0.8417 0.6317; neighbours 1 N at 1.02 Å
H ×4 at 0.5778 0.0918 0.6031; neighbours 1 N at 1.03 Å
H ×4 at 0.5709 0.4528 0.7196; neighbours 1 O at 0.98 Å
H ×4 at 0.5725 0.2802 0.8092; neighbours 1 O at 0.97 Å
N ×4 at 0.6399 0.9878 0.6189; neighbours 4 H at 1.02 Å
O ×4 at 0.9299 0.5278 0.8364; neighbours 2 H at 0.97 Å, 1 Ni at 2.04 Å
O ×4 at 0.8243 0.1852 0.7428; neighbours 2 H at 0.97 Å, 1 Ni at 2.09 Å
O ×4 at 0.7736 0.6030 0.6588; neighbours 2 H at 0.97 Å, 1 Ni at 2.04 Å
O ×4 at 0.7639 0.3537 0.9532; neighbours 2 H at 0.98 Å, 1 Ni at 2.05 Å
O ×4 at 0.7122 0.7494 0.8488; neighbours 2 H at 0.97 Å, 1 Ni at 2.05 Å
O ×4 at 0.6170 0.3633 0.7658; neighbours 2 H at 0.97 Å, 1 Ni at 2.06 Å
F ×4 at 0.9563 0.7004 0.5862; neighbours 1 Al at 1.80 Å
F ×4 at 0.9284 0.3006 0.5685; neighbours 1 Al at 1.82 Å
F ×4 at 0.8841 0.9575 0.9096; neighbours 1 Al at 1.80 Å
F ×4 at 0.6402 0.4389 0.5101; neighbours 1 Al at 1.80 Å
F ×4 at 0.5146 0.6205 0.6307; neighbours 1 Al at 1.83 Å
F ×4 at 0.5289 0.7516 0.9421; neighbours 1 Al at 1.80 Å
Volume 254.0 Å³ per formula unit, formation energy -4724 kJ/mol

AlH8N2O2F5
Space group Pbcn (No. 60), 72 atoms in the conventional cell
Cell: a = 10.834 Å, b = 7.104 Å, c = 7.261 Å
Al ×4 at 0.5000 0.5000 0.5000; neighbours 6 F at 1.78–1.82 Å
H ×8 at 0.0972 0.6542 0.6653; neighbours 1 O at 0.99 Å
H ×8 at 0.0931 0.3515 0.6122; neighbours 1 N at 1.03 Å
H ×8 at 0.2400 0.4372 0.5927; neighbours 1 N at 1.04 Å
H ×8 at 0.1932 0.3208 0.7843; neighbours 1 N at 1.02 Å
N ×8 at 0.1670 0.4094 0.6807; neighbours 3 H at 1.02–1.04 Å, 1 O at 1.40 Å
O ×8 at 0.1345 0.5799 0.7659; neighbours 1 H at 0.99 Å, 1 N at 1.40 Å
F ×8 at 0.4498 0.2586 0.4788; neighbours 1 Al at 1.81 Å
F ×4 at 0.5000 0.5255 0.2500; neighbours 2 Al at 1.82 Å
F ×8 at 0.3440 0.5768 0.5032; neighbours 1 Al at 1.78 Å
Volume 139.7 Å³ per formula unit, formation energy -2631 kJ/mol

Al8H34P8N7O36F5
Space group P1 (No. 1), 98 atoms in the conventional cell
Cell: a = 9.381 Å, b = 9.506 Å, c = 9.861 Å, α = 90.16 °, β = 90.37 °, γ = 90.31 °
Al: neighbours 4 to 5 O at 1.75–1.95 Å, 0 to 2 F at 1.77–1.95 Å
P: neighbours 4 O at 1.51–1.55 Å
H: neighbours 0 to 1 N at 1.01–1.04 Å, 0 to 1 O at 0.97–1.02 Å
N: neighbours 4 H at 1.01–1.04 Å
O: neighbours 0 to 1 P at 1.51–1.55 Å, 0 to 2 Al at 1.75–1.95 Å, 0 to 3 H at 0.97–1.02 Å
F: neighbours 1 to 2 Al at 1.77–1.95 Å
Volume 879.3 Å³ per formula unit, formation energy -18456 kJ/mol

ZnAlH16NO6F6
Space group P2_1/c (No. 14), 124 atoms in the conventional cell
Cell: a = 12.569 Å, b = 6.441 Å, c = 12.761 Å, β = 95.12 °
Al ×2 at 0.5000 0.0000 0.0000; neighbours 6 F at 1.80–1.82 Å
Al ×2 at 0.0000 0.0000 0.0000; neighbours 6 F at 1.80–1.83 Å
Zn ×4 at 0.2708 0.4743 0.8042; neighbours 6 O at 2.06–2.16 Å
H ×4 at 0.4747 0.4037 0.8668; neighbours 1 O at 0.98 Å
H ×4 at 0.4633 0.6433 0.8771; neighbours 1 O at 0.97 Å
H ×4 at 0.3737 0.2156 0.6897; neighbours 1 O at 0.97 Å
H ×4 at 0.3432 0.6324 0.6326; neighbours 1 O at 0.98 Å
H ×4 at 0.3610 0.0978 0.7967; neighbours 1 O at 0.98 Å
H ×4 at 0.3317 0.3095 0.9915; neighbours 1 O at 0.98 Å
H ×4 at 0.2295 0.5368 0.6000; neighbours 1 O at 0.97 Å
H ×4 at 0.2665 0.8428 0.8853; neighbours 1 O at 0.98 Å
H ×4 at 0.2153 0.2383 0.9644; neighbours 1 O at 0.98 Å
H ×4 at 0.1830 0.9861 0.5560; neighbours 1 N at 1.02 Å
H ×4 at 0.1880 0.0369 0.6826; neighbours 1 N at 1.02 Å
H ×4 at 0.1479 0.7599 0.8882; neighbours 1 O at 0.98 Å
H ×4 at 0.1094 0.8431 0.6316; neighbours 1 N at 1.02 Å
H ×4 at 0.0767 0.0917 0.6034; neighbours 1 N at 1.03 Å
H ×4 at 0.0691 0.4480 0.7201; neighbours 1 O at 0.97 Å
H ×4 at 0.0708 0.2770 0.8095; neighbours 1 O at 0.97 Å
N ×4 at 0.1386 0.9883 0.6193; neighbours 4 H at 1.02 Å
O ×4 at 0.4323 0.5231 0.8400; neighbours 2 H at 0.97 Å, 1 Zn at 2.06 Å
O ×4 at 0.3240 0.1837 0.7416; neighbours 2 H at 0.97 Å, 1 Zn at 2.16 Å
O ×4 at 0.2728 0.6046 0.6572; neighbours 2 H at 0.97 Å, 1 Zn at 2.06 Å
O ×4 at 0.2635 0.3553 0.9557; neighbours 2 H at 0.98 Å, 1 Zn at 2.09 Å
O ×4 at 0.2109 0.7569 0.8488; neighbours 2 H at 0.98 Å, 1 Zn at 2.07 Å
O ×4 at 0.1152 0.3621 0.7679; neighbours 2 H at 0.97 Å, 1 Zn at 2.10 Å
F ×4 at 0.4553 0.6965 0.5863; neighbours 1 Al at 1.80 Å
F ×4 at 0.4306 0.2997 0.5685; neighbours 1 Al at 1.82 Å
F ×4 at 0.3830 0.9618 0.9104; neighbours 1 Al at 1.80 Å
F ×4 at 0.1397 0.4372 0.5100; neighbours 1 Al at 1.80 Å
F ×4 at 0.0159 0.6189 0.6305; neighbours 1 Al at 1.83 Å
F ×4 at 0.0292 0.7540 0.9422; neighbours 1 Al at 1.80 Å
Volume 257.3 Å³ per formula unit, formation energy -4818 kJ/mol

RbAl6H20N5F24
Space group P1 (No. 1), 56 atoms in the conventional cell
Cell: a = 5.032 Å, b = 5.078 Å, c = 22.316 Å, α = 89.99 °, β = 89.86 °, γ = 88.90 °
Rb ×1 at 0.5932 0.9770 0.8688; neighbours 10 F at 2.71–3.10 Å, 2 N at 3.28–3.81 Å
Al ×1 at 0.6600 0.0284 0.3316; neighbours 6 F at 1.72–1.85 Å
Al ×1 at 0.0635 0.9257 0.9890; neighbours 6 F at 1.72–1.85 Å
Al ×1 at 0.2283 0.0445 0.6911; neighbours 1 H at 1.57 Å, 5 F at 1.78–1.91 Å
Al ×1 at 0.1516 0.5318 0.3348; neighbours 6 F at 1.70–1.94 Å
Al ×1 at 0.5638 0.4266 0.9932; neighbours 6 F at 1.70–1.86 Å
Al ×1 at 0.7161 0.5464 0.6731; neighbours 5 F at 1.64–1.81 Å
H ×1 at 0.9685 0.4036 0.1049; neighbours 1 N at 1.03 Å
H ×1 at 0.4983 0.7038 0.1282; neighbours 1 N at 1.02 Å
H ×1 at 0.9637 0.8710 0.5309; neighbours 1 N at 1.03 Å
H ×1 at 0.0666 0.9049 0.1982; neighbours 1 H at 0.74 Å
H ×1 at 0.5636 0.9508 0.1759; neighbours 1 N at 1.03 Å
H ×1 at 0.7216 0.9325 0.1092; neighbours 1 N at 1.03 Å
H ×1 at 0.0419 0.0495 0.1998; neighbours 1 H at 0.74 Å
H ×1 at 0.3939 0.3040 0.2519; neighbours 1 F at 1.02 Å
H ×1 at 0.3971 0.0060 0.1123; neighbours 1 N at 1.02 Å
H ×1 at 0.4651 0.0279 0.5708; neighbours 1 F at 0.94 Å
H ×1 at 0.2596 0.0179 0.6211; neighbours 1 Al at 1.57 Å
H ×1 at 0.6889 0.6575 0.4450; neighbours 1 N at 1.03 Å
H ×1 at 0.6614 0.3289 0.4481; neighbours 1 N at 1.02 Å
H ×1 at 0.6030 0.5096 0.5094; neighbours 1 N at 1.02 Å
H ×1 at 0.3906 0.5238 0.4522; neighbours 1 N at 1.03 Å
H ×1 at 0.6491 0.4691 0.8627; neighbours 1 F at 1.01 Å
H ×1 at 0.1566 0.3614 0.7977; neighbours 1 N at 1.03 Å
H ×1 at 0.0792 0.6708 0.7776; neighbours 1 N at 1.01 Å
H ×1 at 0.1681 0.6138 0.8481; neighbours 1 N at 1.02 Å
H ×1 at 0.3865 0.5842 0.7909; neighbours 1 N at 1.01 Å
N ×1 at 0.1239 0.4787 0.1294; neighbours 1 H at 1.03 Å
N ×1 at 0.1208 0.7375 0.5344; neighbours 1 H at 1.03 Å
N ×1 at 0.5472 0.8979 0.1316; neighbours 4 H at 1.02 Å
N ×1 at 0.5874 0.5050 0.4639; neighbours 4 H at 1.02 Å
N ×1 at 0.1967 0.5572 0.8044; neighbours 4 H at 1.01–1.03 Å, 2 Rb at 3.28–3.81 Å
F ×1 at 0.6103 0.3851 0.0681; neighbours 1 Al at 1.70 Å
F ×1 at 0.2633 0.4595 0.2531; neighbours 1 H at 1.02 Å, 1 Al at 1.94 Å
F ×1 at 0.9025 0.7705 0.3084; neighbours 2 Al at 1.83–1.85 Å
F ×1 at 0.4002 0.7838 0.3323; neighbours 2 Al at 1.81 Å
F ×1 at 0.7230 0.9930 0.4069; neighbours 1 Al at 1.72 Å
F ×1 at 0.6759 0.5761 0.6006; neighbours 1 Al at 1.64 Å
F ×1 at 0.0298 0.9789 0.0650; neighbours 1 Al at 1.72 Å
F ×1 at 0.4967 0.7861 0.7074; neighbours 2 Al at 1.80–1.90 Å
F ×1 at 0.5641 0.1002 0.2531; neighbours 1 Al at 1.85 Å
F ×1 at 0.9731 0.7704 0.6954; neighbours 2 Al at 1.81–1.91 Å
F ×1 at 0.9158 0.2744 0.3220; neighbours 2 Al at 1.81–1.82 Å
F ×1 at 0.1946 0.0576 0.7706; neighbours 1 Al at 1.78 Å, 1 Rb at 3.00 Å
F ×1 at 0.4141 0.2884 0.3496; neighbours 2 Al at 1.82 Å
F ×1 at 0.0929 0.8721 0.9097; neighbours 1 Al at 1.80 Å, 2 Rb at 2.72–2.74 Å
F ×1 at 0.0879 0.5634 0.4094; neighbours 1 Al at 1.70 Å
F ×1 at 0.8426 0.2106 0.9710; neighbours 2 Al at 1.83–1.85 Å, 1 Rb at 2.87 Å
F ×1 at 0.5954 0.0732 0.5427; neighbours 1 H at 0.94 Å
F ×1 at 0.3510 0.1413 0.9846; neighbours 2 Al at 1.83 Å, 1 Rb at 2.97 Å
F ×1 at 0.4769 0.3125 0.6987; neighbours 2 Al at 1.80–1.87 Å
F ×1 at 0.9568 0.2957 0.6883; neighbours 2 Al at 1.77–1.85 Å
F ×1 at 0.7226 0.4673 0.8207; neighbours 1 H at 1.01 Å, 2 Rb at 2.80–2.86 Å
F ×1 at 0.5120 0.4718 0.9113; neighbours 1 Al at 1.86 Å, 2 Rb at 2.71–2.77 Å
F ×1 at 0.7736 0.7130 0.9877; neighbours 2 Al at 1.82 Å, 1 Rb at 3.10 Å
F ×1 at 0.2796 0.6422 0.0022; neighbours 2 Al at 1.80–1.81 Å
Volume 570.1 Å³ per formula unit, formation energy -10938 kJ/mol